# Relaxed crystal structures (computed, machine-learned potential, ±0.05 eV/atom)

### Mn8O13F3
Space group P1 (No. 1), 24 atoms in the conventional cell
Cell: a = 4.393 Å, b = 5.413 Å, c = 9.689 Å, α = 89.85 °, β = 89.41 °, γ = 89.08 °
Mn ×1 at 0.0232 0.1621 0.6178; neighbours 4 O at 1.86–2.00 Å, 2 F at 1.99–2.17 Å
Mn ×1 at 0.0082 0.8501 0.3670; neighbours 5 O at 1.80–1.95 Å, 1 F at 1.97 Å
Mn ×1 at 0.9890 0.1353 0.1175; neighbours 5 O at 1.80–1.93 Å, 1 F at 1.99 Å
Mn ×1 at 0.0138 0.8499 0.8719; neighbours 5 O at 1.88–1.98 Å, 1 F at 2.10 Å
Mn ×1 at 0.4921 0.3749 0.8843; neighbours 5 O at 1.79–1.92 Å, 1 F at 1.98 Å, 1 Mn at 2.81 Å
Mn ×1 at 0.5118 0.3520 0.3813; neighbours 5 O at 1.80–1.95 Å, 1 F at 1.95 Å
Mn ×1 at 0.5225 0.6540 0.1278; neighbours 5 O at 1.87–1.97 Å, 1 F at 2.13 Å, 1 Mn at 2.81 Å
Mn ×1 at 0.4809 0.6374 0.6309; neighbours 5 O at 1.80–1.94 Å, 1 F at 1.96 Å
O ×1 at 0.2350 0.1052 0.4537; neighbours 3 Mn at 1.86–1.95 Å
O ×1 at 0.2346 0.1228 0.9587; neighbours 3 Mn at 1.87–1.98 Å
O ×1 at 0.2248 0.8810 0.2094; neighbours 3 Mn at 1.80–1.94 Å
O ×1 at 0.2316 0.8908 0.7033; neighbours 3 Mn at 1.87–1.91 Å
O ×1 at 0.2606 0.6033 0.4611; neighbours 3 Mn at 1.90–1.95 Å
O ×1 at 0.2653 0.4082 0.7228; neighbours 3 Mn at 1.80–2.00 Å
O ×1 at 0.2805 0.6126 0.9721; neighbours 3 Mn at 1.79–1.98 Å
O ×1 at 0.7406 0.3840 0.0416; neighbours 3 Mn at 1.87–1.92 Å
O ×1 at 0.7383 0.6060 0.2942; neighbours 3 Mn at 1.89–1.93 Å
O ×1 at 0.7186 0.3792 0.5403; neighbours 3 Mn at 1.80–1.94 Å
O ×1 at 0.7212 0.6206 0.7890; neighbours 3 Mn at 1.87–1.98 Å
O ×1 at 0.7633 0.1045 0.2890; neighbours 3 Mn at 1.89–1.94 Å
O ×1 at 0.7789 0.8989 0.0325; neighbours 3 Mn at 1.80–1.97 Å
F ×1 at 0.2600 0.3658 0.2163; neighbours 3 Mn at 1.95–2.13 Å
F ×1 at 0.7522 0.1350 0.7822; neighbours 3 Mn at 1.98–2.10 Å
F ×1 at 0.7532 0.8665 0.5352; neighbours 3 Mn at 1.96–2.17 Å
Volume 230.4 Å³ per formula unit, formation energy -1.974 eV/atom

### Nb4Ni4Si7
Space group I4/mmm (No. 139), 60 atoms in the conventional cell
Cell: a = 12.571 Å, c = 4.973 Å
Nb ×8 at 0.6345 0.6345 0.5000; neighbours 7 Si at 2.59–2.81 Å, 4 Ni at 3.01 Å, 6 Nb at 3.09–3.38 Å
Nb ×8 at 0.8091 0.0000 0.5000; neighbours 7 Si at 2.61–2.79 Å, 4 Ni at 3.02 Å, 6 Nb at 3.09–3.39 Å
Si ×8 at 0.5931 0.0000 0.5000; neighbours 1 Si at 2.34 Å, 4 Ni at 2.34 Å, 1 Nb at 2.72 Å
Si ×4 at 0.5000 0.5000 0.2508; neighbours 2 Si at 2.48–2.49 Å, 8 Nb at 2.69 Å
Si ×8 at 0.2928 0.2928 0.0000; neighbours 4 Ni at 2.33 Å, 5 Nb at 2.61–2.81 Å
Si ×8 at 0.2907 0.0000 0.0000; neighbours 4 Ni at 2.37 Å, 4 Nb at 2.59–2.79 Å
Ni ×16 at 0.6481 0.1481 0.2500; neighbours 6 Si at 2.33–2.37 Å, 2 Ni at 2.49 Å, 4 Nb at 3.01 Å
Volume 196.5 Å³ per formula unit, formation energy -0.643 eV/atom
Same arrangement of atoms: Hf4Co4Ge7, Hf4Ni4Si7, Sc4Co4Ge7, Nb4Co4Si7


# Relaxed crystal structures (±1.2 kcal/mol per atom)

AgTb5S8
Space group I-4 (No. 82), 28 atoms in the conventional cell
Cell: a = 8.265 Å, c = 8.320 Å
Tb ×8 at 0.2520 0.8681 0.8682; neighbours 8 S at 2.72–3.04 Å
Tb ×2 at 0.0000 0.5000 0.7500; neighbours 8 S at 2.74–2.95 Å
Ag ×2 at 0.5000 0.5000 0.0000; neighbours 8 S at 2.75–3.11 Å
S ×8 at 0.6783 0.0697 0.5499; neighbours 5 Tb at 2.74–3.04 Å, 1 Ag at 2.75 Å
S ×8 at 0.4254 0.3158 0.3168; neighbours 5 Tb at 2.72–3.03 Å, 1 Ag at 3.11 Å
Volume 284.2 Å³ per formula unit, formation energy -689 kcal/mol
Same arrangement of atoms: AgNd5Se8, AgLa5Se8

NdTiTaO6
Space group Pna2_1 (No. 33), 36 atoms in the conventional cell
Cell: a = 10.945 Å, b = 5.321 Å, c = 7.454 Å
Nd ×4 at 0.9570 0.9571 0.7493; neighbours 9 O at 2.39–3.34 Å
Ta ×4 at 0.6456 0.9614 0.5059; neighbours 6 O at 1.88–2.16 Å
Ti ×4 at 0.1411 0.5354 0.9924; neighbours 6 O at 1.85–2.15 Å
O ×4 at 0.1212 0.6609 0.7522; neighbours 1 Ti at 1.92 Å, 1 Ta at 1.97 Å, 1 Nd at 2.39 Å
O ×4 at 0.7925 0.1277 0.5602; neighbours 1 Ta at 1.88 Å, 1 Ti at 2.00 Å, 1 Nd at 2.46 Å
O ×4 at 0.2876 0.3770 0.9408; neighbours 1 Ti at 1.85 Å, 1 Ta at 2.00 Å, 1 Nd at 2.50 Å
O ×4 at 0.8566 0.5489 0.7487; neighbours 1 Ti at 1.96 Å, 1 Ta at 1.97 Å, 2 Nd at 2.43–3.34 Å
O ×4 at 0.9726 0.7345 0.0381; neighbours 1 Ta at 1.96 Å, 1 Ti at 2.15 Å, 2 Nd at 2.40–2.46 Å
O ×4 at 0.4748 0.7681 0.4624; neighbours 1 Ti at 1.92 Å, 1 Ta at 2.16 Å, 2 Nd at 2.41–2.46 Å
Volume 108.5 Å³ per formula unit, formation energy -719 kcal/mol

Nb2N
Space group P-31m (No. 162), 9 atoms in the conventional cell
Cell: a = 5.285 Å, c = 4.950 Å
Nb ×6 at 0.6667 0.6667 0.7517; neighbours 3 N at 2.15 Å
N ×2 at 0.6667 0.3333 0.5000; neighbours 6 Nb at 2.16 Å
N ×1 at 0.0000 0.0000 0.0000; neighbours 6 Nb at 2.15 Å
Volume 39.9 Å³ per formula unit, formation energy -69 kcal/mol
Same arrangement of atoms: Cr2N, Ta2N, Fe2N